## Reactions of solids, 0 K (calculated, from a machine-learned potential)

Bi2O3 + 3 Ag2O ⟶ 2 Ag3BiO3
Formation energies (kJ/mol): Bi2O3 -572; Ag2O -35; Ag3BiO3 -351.
ΔE = 2×(-351) − 1×(-572) − 3×(-35) = -25 ± 20 kJ/mol

3 RbBr + LaBr3 ⟶ Rb3LaBr6
Formation energies (kJ/mol): RbBr -388.6; LaBr3 -885.0; Rb3LaBr6 -2047.7.
ΔE = 1×(-2047.7) − 3×(-388.6) − 1×(-885.0) ≈ 3 ± 7 kJ/mol

K2O + 5 H2O ⟶ 2 KH5O3
Formation energies (kJ/mol): K2O -350.1; H2O -323.1; KH5O3 -1119.5.
ΔE = 2×(-1119.5) − 1×(-350.1) − 5×(-323.1) ≈ -273 ± 60 kJ/mol

SrO + Pr2O3 ⟶ SrPr2O4
Formation energies (kJ/mol): SrO -593; Pr2O3 -1798; SrPr2O4 -2376.
ΔE = 1×(-2376) − 1×(-593) − 1×(-1798) = 15 ± 11 kJ/mol

Rh2O3 + CeO2 ⟶ CeRh2O5
Formation energies (kJ/mol): Rh2O3 -413.4; CeO2 -1103.4; CeRh2O5 -1511.8.
ΔE = 1×(-1511.8) − 1×(-413.4) − 1×(-1103.4) ≈ 5 ± 13 kJ/mol

Cr2S3 + 3 Dy2S3 ⟶ 2 Dy3CrS6
Formation energies (kJ/mol): Cr2S3 -443; Dy2S3 -1156; Dy3CrS6 -1971.
ΔE = 2×(-1971) − 1×(-443) − 3×(-1156) = -31 ± 40 kJ/mol

## Bi oxides (±0.03 eV per atom of the compound)

compound,O per Bi,formation energy per Bi (eV),formation energy per O (eV)
Bi2O3,1.50,-2.96,-1.97
Bi4O7,1.75,-3.03,-1.73
BiO2,2.00,-3.07,-1.53

4 Bi2O3 + O2 -> 2 Bi4O7: -0.57 ± 0.4 eV, or -0.29 per O
2 Bi4O7 + O2 -> 8 BiO2: -0.28 ± 0.5 eV, or -0.14 per O

## Crystal structures of BiP4O12 (±11 kJ/mol)

1) P2_1, 210.9 Å³ per formula unit, relative energy 31.1 kJ/mol
   Bi: 8 O at 2.13–2.51 Å
   P: 4 O at 1.46–1.61 Å
   O: 1 to 2 P at 1.46–1.61 Å, 0 to 1 Bi at 2.13–2.51 Å

2) C2, 207.3 Å³ per formula unit, relative energy 0.0 kJ/mol
   Bi: 8 O at 2.15–2.48 Å
   P: 4 O at 1.46–1.60 Å
   O: 1 to 2 P at 1.46–1.60 Å, 0 to 1 Bi at 2.15–2.48 Å

3) Pc, 224.8 Å³ per formula unit, relative energy 14.9 kJ/mol
   Bi: 8 O at 2.14–2.55 Å
   P: 4 O at 1.46–1.61 Å
   O: 1 to 2 P at 1.46–1.61 Å, 0 to 1 Bi at 2.14–2.55 Å

4) P2_1, 245.8 Å³ per formula unit, relative energy 49.8 kJ/mol
   Bi: 7 O at 2.20–2.65 Å
   P: 4 O at 1.47–1.63 Å
   O: 1 to 2 P at 1.47–1.63 Å, 0 to 1 Bi at 2.20–2.65 Å

## Crystal structures of Bi3P3O14 (±13 kJ/mol)

a) C2, 274.2 Å³ per formula unit, relative energy 0.0 kJ/mol
   Bi: 8 O at 2.18–2.87 Å
   P: 4 O at 1.53 Å
   O: 0 to 1 P at 1.53 Å, 0 to 2 Bi at 2.18–2.87 Å, 0 to 1 O at 1.21 Å
b) C2, 270.3 Å³ per formula unit, relative energy 466.0 kJ/mol
   Bi: 8 O at 2.19–2.89 Å
   P: 4 O at 1.54 Å
   O: 0 to 1 P at 1.54 Å, 0 to 2 Bi at 2.19–2.89 Å

## Relaxed crystal structures (±0.03 eV per atom)

LiBi3P2O10
Space group P1 (No. 1), 16 atoms in the conventional cell
Cell: a = 5.521 Å, b = 6.612 Å, c = 6.692 Å, α = 106.52 °, β = 109.48 °, γ = 99.61 °
Li ×1 at 0.7927 0.4913 0.9171
Bi ×1 at 0.5749 0.8192 0.2507
Bi ×1 at 0.2394 0.5944 0.6513
Bi ×1 at 0.0053 0.0056 0.9938
P ×1 at 0.2489 0.0730 0.5937
P ×1 at 0.6333 0.3773 0.3249
O ×1 at 0.3523 0.3110 0.7649
O ×1 at 0.4755 0.9716 0.5881
O ×1 at 0.1676 0.7253 0.9835
O ×1 at 0.0691 0.0686 0.3594
O ×1 at 0.8169 0.4817 0.2305
O ×1 at 0.6569 0.7508 0.9345
O ×1 at 0.7986 0.4059 0.5730
O ×1 at 0.4977 0.1282 0.1786
O ×1 at 0.4061 0.4869 0.3134
O ×1 at 0.0612 0.9197 0.6548
Volume 211.3 Å³ per formula unit, formation energy -31.92 eV per formula unit

LiBiP4O12
Space group P2_1/c (No. 14), 72 atoms in the conventional cell
Cell: a = 7.287 Å, b = 8.631 Å, c = 16.322 Å, β = 115.89 °
Li ×4 at 0.6669 0.3801 0.6382
Bi ×4 at 0.0047 0.3368 0.0957
P ×4 at 0.5148 0.7349 0.5726
P ×4 at 0.1099 0.9811 0.2200
P ×4 at 0.9041 0.7538 0.0616
P ×4 at 0.4449 0.9507 0.7080
O ×4 at 0.0238 0.6106 0.0624
O ×4 at 0.0174 0.8386 0.1548
O ×4 at 0.6753 0.9939 0.7777
O ×4 at 0.3433 0.7304 0.4786
O ×4 at 0.1284 0.9366 0.3110
O ×4 at 0.2956 0.1885 0.4374
O ×4 at 0.5825 0.5910 0.6252
O ×4 at 0.0177 0.6212 0.3227
O ×4 at 0.4700 0.8725 0.6251
O ×4 at 0.6362 0.3434 0.7466
O ×4 at 0.3366 0.1015 0.6708
O ×4 at 0.1344 0.3518 0.5192
Volume 230.9 Å³ per formula unit, formation energy -40.99 eV per formula unit

## Crystal structures of Bi6P2O15 (±15 kJ/mol)

a) P2, 330.3 Å³ per formula unit, energy above the lowest 0.0 kJ/mol; a = 11.086 Å, b = 5.732 Å, c = 11.668 Å, β = 117.0 °
   Bi: 5 to 6 O at 2.02–2.78 Å
   P: 4 O at 1.49–1.60 Å
   O: 1 to 4 Bi at 2.02–2.78 Å, 0 to 1 P at 1.49–1.60 Å

b) P1, 315.4 Å³ per formula unit, energy above the lowest 73.0 kJ/mol; a = 5.419 Å, b = 7.302 Å, c = 17.447 Å, α = 100.7 °, β = 90.0 °, γ = 111.2 °
   Bi: 5 to 8 O at 2.10–2.85 Å
   P: 4 O at 1.52–1.55 Å
   O: 1 to 4 Bi at 2.10–2.85 Å, 0 to 1 O at 1.47 Å, 0 to 1 P at 1.52–1.55 Å